Relaxed crystal structures (computed, machine-learned potential, ±5 kJ/mol per atom)

CaTi2S4
Space group Imma (No. 74), 28 atoms in the conventional cell
Cell: a = 7.358 Å, b = 7.552 Å, c = 10.772 Å
Ca ×4 at 0.5000 0.5000 0.5000; neighbours 6 S at 2.72–2.76 Å
Ti ×4 at 0.0000 0.7500 0.6230; neighbours 4 S at 2.31–2.40 Å
Ti ×4 at 0.7500 0.7500 0.2500; neighbours 6 S at 2.49–2.55 Å
S ×8 at 0.5000 0.0170 0.7558; neighbours 3 Ti at 2.40–2.55 Å, 1 Ca at 2.76 Å
S ×8 at 0.2652 0.7500 0.0190; neighbours 2 Ti at 2.31–2.49 Å, 2 Ca at 2.72 Å
Volume 149.6 Å³ per formula unit, formation energy -1054 kJ/mol

CaTm2S4
Space group Cmc2_1 (No. 36), 28 atoms in the conventional cell
Cell: a = 3.842 Å, b = 12.717 Å, c = 13.057 Å
Ca ×4 at 0.0000 0.1142 0.9915; neighbours 7 S at 2.76–3.41 Å
Tm ×4 at 0.5000 0.1373 0.6761; neighbours 6 S at 2.61–2.73 Å
Tm ×4 at 0.0000 0.3702 0.8188; neighbours 6 S at 2.61–2.74 Å
S ×4 at 0.0000 0.4585 0.9994; neighbours 2 Tm at 2.61 Å, 2 Ca at 2.76 Å
S ×4 at 0.0000 0.2686 0.3639; neighbours 3 Tm at 2.67–2.73 Å, 2 Ca at 2.95 Å
S ×4 at 0.0000 0.2762 0.6303; neighbours 3 Tm at 2.68–2.74 Å, 2 Ca at 2.99 Å
S ×4 at 0.0000 0.0061 0.7528; neighbours 4 Tm at 2.72 Å, 1 Ca at 3.41 Å
Volume 159.5 Å³ per formula unit, formation energy -1616 kJ/mol

CaV2S4
Space group Fd-3m (No. 227), 56 atoms in the conventional cell, origin choice 2
Cell: a = 10.589 Å
Ca ×8 at 0.6250 0.6250 0.1250; neighbours 4 S at 2.61 Å
V ×16 at 0.7500 0.0000 0.2500; neighbours 6 S at 2.48 Å
S ×32 at 0.4826 0.7674 0.9826; neighbours 3 V at 2.48 Å, 1 Ca at 2.61 Å
Volume 148.4 Å³ per formula unit, formation energy -857 kJ/mol

CaV2S4
Space group I4_1/amd (No. 141), 28 atoms in the conventional cell, origin choice 2
Cell: a = 7.022 Å, c = 11.692 Å
Ca ×4 at 0.5000 0.7500 0.8750; neighbours 4 S at 2.63 Å
V ×8 at 0.2500 0.2500 0.7500; neighbours 6 S at 2.45–2.52 Å
S ×16 at 0.0000 0.0132 0.7849; neighbours 3 V at 2.45–2.52 Å, 1 Ca at 2.63 Å
Volume 144.1 Å³ per formula unit, formation energy -865 kJ/mol

CaV4S8
Space group P1 (No. 1), 13 atoms in the conventional cell
Cell: a = 6.773 Å, b = 6.871 Å, c = 6.886 Å, α = 63.24 °, β = 63.37 °, γ = 63.13 °
Ca ×1 at 0.0326 0.0106 0.0170; neighbours 7 S at 2.58–3.55 Å
V ×1 at 0.5217 0.5161 0.5182; neighbours 6 S at 2.26–2.46 Å
V ×1 at 0.5070 0.4770 0.9977; neighbours 6 S at 2.41–2.49 Å
V ×1 at 0.4697 0.0285 0.4498; neighbours 6 S at 2.17–2.85 Å
V ×1 at 0.9428 0.5285 0.5405; neighbours 6 S at 2.16–3.04 Å
S ×1 at 0.7552 0.2492 0.7432; neighbours 3 V at 2.30–2.41 Å, 1 Ca at 2.72 Å
S ×1 at 0.7524 0.7419 0.2590; neighbours 3 V at 2.29–2.44 Å, 1 Ca at 2.71 Å
S ×1 at 0.2689 0.7448 0.7389; neighbours 3 V at 2.26–2.47 Å, 1 Ca at 2.71 Å
S ×1 at 0.7396 0.7468 0.7568; neighbours 3 V at 2.16–2.85 Å
S ×1 at 0.2538 0.2343 0.2247; neighbours 3 V at 2.17–3.04 Å, 1 Ca at 3.55 Å
S ×1 at 0.2752 0.2744 0.6905; neighbours 3 V at 2.43–2.47 Å, 1 Ca at 2.60 Å
S ×1 at 0.7128 0.2636 0.2779; neighbours 3 V at 2.38–2.46 Å, 1 Ca at 2.62 Å
S ×1 at 0.2683 0.6842 0.2858; neighbours 3 V at 2.42–2.48 Å, 1 Ca at 2.58 Å
Volume 242.9 Å³ per formula unit, formation energy -1398 kJ/mol

CaV4S8
Space group R-3m (No. 166), 39 atoms in the conventional cell
Cell: a = 6.531 Å, c = 20.410 Å
Ca ×3 at 0.3333 0.6667 0.1667; neighbours 6 S at 2.75 Å
V ×9 at 0.5000 0.0000 0.0000; neighbours 6 S at 2.37 Å
V ×3 at 0.6667 0.3333 0.3333; neighbours 6 S at 2.35 Å
S ×18 at 0.5026 0.0052 0.2631; neighbours 3 V at 2.35–2.38 Å, 1 Ca at 2.75 Å
S ×6 at 0.0000 0.0000 0.2631; neighbours 3 V at 2.37 Å
Volume 251.3 Å³ per formula unit, formation energy -1488 kJ/mol

Ca17Y14S38
Space group P1 (No. 1), 69 atoms in the conventional cell
Cell: a = 3.955 Å, b = 6.940 Å, c = 59.350 Å, α = 87.61 °, β = 88.59 °, γ = 73.80 °
Ca: neighbours 6 to 7 S at 2.71–3.15 Å
Y: neighbours 6 to 8 S at 2.44–3.53 Å
S: neighbours 0 to 1 S at 2.09–2.13 Å, 0 to 6 Ca at 2.71–3.15 Å, 0 to 4 Y at 2.44–3.53 Å
Volume 1562.9 Å³ per formula unit, formation energy -15058 kJ/mol

Ca3Sb2
Space group Pm (No. 6), 5 atoms in the conventional cell
Cell: a = 5.155 Å, b = 5.157 Å, c = 7.421 Å, β = 90.31 °
Ca ×1 at 0.4968 0.5000 0.9000; neighbours 4 Sb at 3.22 Å, 2 Ca at 3.71 Å
Ca ×1 at 0.5011 0.5000 0.4002; neighbours 4 Sb at 3.13 Å, 6 Ca at 3.65–3.71 Å
Ca ×1 at 0.0008 0.0000 0.3998; neighbours 4 Sb at 3.13 Å, 4 Ca at 3.65 Å
Sb ×1 at 0.9989 0.5000 0.1607; neighbours 6 Ca at 3.13–3.22 Å
Sb ×1 at 0.5024 0.0000 0.6393; neighbours 6 Ca at 3.13–3.22 Å
Volume 197.3 Å³ per formula unit, formation energy -459 kJ/mol